## CaHgH16Br4O8 polymorphs (computed, ±7 meV/atom)

A) P1, 378.2 Å³ per formula unit, relative energy 0 meV/atom
   Ca: 8 O at 2.42–2.51 Å
   Hg: 4 Br at 2.59–2.63 Å
   H: 1 O at 0.96 Å
   Br: 1 Hg at 2.59–2.63 Å
   O: 2 H at 0.96 Å, 1 Ca at 2.42–2.51 Å

B) Cmce, 378.7 Å³ per formula unit, relative energy 0 meV/atom
   Ca: 8 O at 2.42–2.51 Å
   Hg: 4 Br at 2.59–2.63 Å
   H: 1 O at 0.96 Å
   Br: 1 Hg at 2.59–2.63 Å
   O: 2 H at 0.96 Å, 1 Ca at 2.42–2.51 Å

## CaHgSn polymorphs (±1.9 kJ/mol)

1) P-6m2, 75.9 Å³ per formula unit, relative energy 30.7 kJ/mol; a = 4.857 Å, c = 3.714 Å
   Ca (0.000, 0.000, 0.500): 6 Hg at 3.36 Å, 6 Sn at 3.36 Å, 2 Ca at 3.71 Å
   Sn (0.667, 0.333, 0.000): 3 Hg at 2.80 Å, 6 Ca at 3.36 Å
   Hg (0.333, 0.667, 0.000): 3 Sn at 2.80 Å, 6 Ca at 3.36 Å

2) P6_3mc, 76.1 Å³ per formula unit, relative energy 0.0 kJ/mol; a = 4.776 Å, c = 7.700 Å
   Ca (0.000, 0.000, 0.492): 6 Hg at 3.12–3.65 Å, 6 Sn at 3.20–3.54 Å, 2 Ca at 3.85 Å
   Sn (0.333, 0.667, 0.204): 4 Hg at 2.86–3.08 Å, 6 Ca at 3.20–3.54 Å
   Hg (0.333, 0.667, 0.804): 4 Sn at 2.86–3.08 Å, 6 Ca at 3.12–3.65 Å

## CaHo2S4 polymorphs (±7 meV/atom)

1) Pnma, 162.2 Å³ per formula unit, energy above the lowest 0 meV/atom; a = 12.902 Å, b = 3.871 Å, c = 12.989 Å
   Ca (0.369, 0.250, 0.418): 7 S at 2.87–3.01 Å
   Ho (0.108, 0.250, 0.585): 6 S at 2.69–2.79 Å
   Ho (0.145, 0.250, 0.204): 6 S at 2.69–2.73 Å
   S (0.219, 0.250, 0.764): 3 Ho at 2.73 Å, 2 Ca at 3.01 Å
   S (0.257, 0.250, 0.027): 3 Ho at 2.71 Å, 2 Ca at 2.89 Å
   S (0.471, 0.250, 0.619): 2 Ho at 2.69 Å, 3 Ca at 2.87–2.92 Å
   S (0.033, 0.250, 0.383): 4 Ho at 2.69–2.79 Å
2) I-42d, 142.9 Å³ per formula unit, energy above the lowest 23 meV/atom; a = 8.301 Å, c = 8.293 Å
   Ca (0.500, 0.000, 0.250): 8 S at 2.78–3.03 Å
   Ho (0.870, 0.250, 0.125): 8 S at 2.72–3.00 Å
   S (0.572, 0.178, 0.939): 4 Ho at 2.72–3.00 Å, 2 Ca at 2.78–3.03 Å